## Crystal structures (calculated, ±0.07 eV per atom)

### MgZrCd2
Space group P4/mmm (No. 123), 4 atoms in the conventional cell
Cell: a = 4.619 Å, c = 3.889 Å
Mg ×1 at 0.5000 0.5000 0.0000; neighbours 8 Cd at 3.02 Å, 4 Zr at 3.27 Å
Zr ×1 at 0.0000 0.0000 0.0000; neighbours 8 Cd at 3.02 Å, 4 Mg at 3.27 Å, 2 Zr at 3.89 Å
Cd ×2 at 0.0000 0.5000 0.5000; neighbours 4 Mg at 3.02 Å, 4 Zr at 3.02 Å, 4 Cd at 3.27 Å
Volume 83.0 Å³ per formula unit, formation energy -0.56 eV per formula unit

### BaH2SeS4O6
Space group Pnma (No. 62), 56 atoms in the conventional cell
Cell: a = 4.823 Å, b = 10.313 Å, c = 21.925 Å
Ba ×4 at 0.6942 0.7500 0.5538; neighbours 8 O at 2.64–3.02 Å, 1 H at 2.96 Å
H ×4 at 0.8100 0.7500 0.0513; neighbours 1 Ba at 2.96 Å
H ×4 at 0.9184 0.7500 0.6988
Se ×4 at 0.5350 0.7500 0.1851; neighbours 2 S at 2.19 Å
S ×8 at 0.7609 0.5830 0.3270; neighbours 1 S at 2.10 Å, 1 Se at 2.19 Å
S ×8 at 0.9012 0.5144 0.4118; neighbours 3 O at 1.44–1.47 Å, 1 S at 2.10 Å
O ×8 at 0.7701 0.1137 0.4157; neighbours 1 S at 1.47 Å, 2 Ba at 2.73–3.02 Å
O ×8 at 0.8109 0.6042 0.4581; neighbours 1 S at 1.44 Å, 1 Ba at 2.64 Å
O ×8 at 0.7000 0.9983 0.0931; neighbours 1 S at 1.45 Å, 1 Ba at 2.78 Å
Volume 272.6 Å³ per formula unit, formation energy -12.92 eV per formula unit

### Sr3P
Space group P2_1/m (No. 11), 8 atoms in the conventional cell
Cell: a = 8.623 Å, b = 4.100 Å, c = 9.382 Å, β = 104.19 °
Sr ×2 at 0.7727 0.2500 0.0235; neighbours 2 P at 3.19 Å, 10 Sr at 3.62–4.54 Å
Sr ×2 at 0.5791 0.2500 0.3245; neighbours 2 P at 3.05 Å, 11 Sr at 3.62–4.38 Å
Sr ×2 at 0.0954 0.2500 0.3626; neighbours 3 P at 3.03–3.15 Å, 11 Sr at 3.68–4.54 Å
P ×2 at 0.8290 0.7500 0.2914; neighbours 7 Sr at 3.03–3.19 Å
Volume 160.8 Å³ per formula unit, formation energy -2.74 eV per formula unit

### Pa3W
Space group I4/mmm (No. 139), 8 atoms in the conventional cell
Cell: a = 4.259 Å, c = 10.036 Å
Pa ×4 at 0.0000 0.5000 0.2500; neighbours 12 Pa at 3.01–4.26 Å, 4 W at 3.29 Å
Pa ×2 at 0.5000 0.5000 0.0000; neighbours 4 W at 3.01 Å, 12 Pa at 3.29–4.26 Å
W ×2 at 0.5000 0.5000 0.5000; neighbours 12 Pa at 3.01–3.29 Å
Volume 91.0 Å³ per formula unit, formation energy 1.24 eV per formula unit
Same arrangement of atoms: Er3Ge

### YOsB2
Space group Pnma (No. 62), 16 atoms in the conventional cell
Cell: a = 5.863 Å, b = 5.291 Å, c = 6.348 Å
Y ×4 at 0.5107 0.2500 0.3346; neighbours 8 B at 2.60–2.92 Å, 7 Os at 2.95–3.42 Å, 4 Y at 3.12–3.38 Å
B ×8 at 0.8625 0.0817 0.5391; neighbours 2 B at 1.78–1.90 Å, 3 Os at 2.24–2.26 Å, 4 Y at 2.60–2.92 Å
Os ×4 at 0.6772 0.2500 0.8178; neighbours 6 B at 2.24–2.26 Å, 7 Y at 2.95–3.42 Å, 2 Os at 3.06 Å
Volume 49.2 Å³ per formula unit, formation energy -2.31 eV per formula unit

### Mg3Sc2Ge3O12
Space group Ia-3d (No. 230), 160 atoms in the conventional cell
Cell: a = 12.083 Å
Mg ×24 at 0.3750 0.0000 0.7500; neighbours 8 O at 2.29–2.38 Å
Sc ×16 at 0.2500 0.7500 0.7500; neighbours 6 O at 2.07 Å
Ge ×24 at 0.7500 0.3750 0.5000; neighbours 4 O at 1.75 Å
O ×96 at 0.9416 0.1579 0.4700; neighbours 1 Ge at 1.75 Å, 1 Sc at 2.07 Å, 2 Mg at 2.29–2.38 Å
Volume 220.5 Å³ per formula unit, formation energy -56.13 eV per formula unit
Same arrangement of atoms: Lu3Sc2Al3O12, Y2Ti3Si3O12, Ca3Bi2Ge3O12, Ca3Cr2Ti3O12

### Cs2KYCl6
Space group Fm-3m (No. 225), 40 atoms in the conventional cell
Cell: a = 11.052 Å
Cs ×8 at 0.7500 0.2500 0.7500; neighbours 12 Cl at 3.91 Å
K ×4 at 0.0000 0.0000 0.0000; neighbours 6 Cl at 2.92 Å
Y ×4 at 0.5000 0.5000 0.5000; neighbours 6 Cl at 2.61 Å
Cl ×24 at 0.2357 0.0000 0.5000; neighbours 1 Y at 2.61 Å, 1 K at 2.92 Å, 4 Cs at 3.91 Å
Volume 337.5 Å³ per formula unit, formation energy -25.07 eV per formula unit
Same arrangement of atoms: Ca2NiCeO6, Cs2LiAuF6, Sr2NbSbO6, Rb2LiGaF6

### Rb2NaCoF6
Space group Fm-3m (No. 225), 40 atoms in the conventional cell
Cell: a = 8.241 Å
Rb ×8 at 0.2500 0.2500 0.7500; neighbours 12 F at 2.92 Å
Na ×4 at 0.0000 0.0000 0.0000; neighbours 6 F at 2.27 Å
Co ×4 at 0.5000 0.0000 0.0000; neighbours 6 F at 1.85 Å
F ×24 at 0.2760 0.0000 0.0000; neighbours 1 Co at 1.85 Å, 1 Na at 2.27 Å, 4 Rb at 2.92 Å
Volume 139.9 Å³ per formula unit, formation energy -27.50 eV per formula unit
Same arrangement of atoms: Ba2NdBiO6, Rb2KScCl6, Sr2CoLaO6, Ba2TmMoO6